# Relaxed crystal structure (computed, ±0.05 eV/atom)

### Ho2PtCu
Space group Fm-3m (No. 225), 16 atoms in the conventional cell
Cell: a = 6.855 Å
Ho ×8 at 0.7500 0.7500 0.2500; neighbours 4 Pt at 2.97 Å, 4 Cu at 2.97 Å, 6 Ho at 3.43 Å
Cu ×4 at 0.5000 0.5000 0.5000; neighbours 8 Ho at 2.97 Å
Pt ×4 at 0.0000 0.0000 0.0000; neighbours 8 Ho at 2.97 Å
Volume 80.5 Å³ per formula unit, formation energy -0.770 eV/atom
Same arrangement of atoms: Ca2HgBi, MgCe2Pb, Ba2PdAg, LiYb2Pd


# Relaxed crystal structures (±0.05 eV per atom)

Rb3Ho
Space group Fm-3m (No. 225), 16 atoms in the conventional cell
Cell: a = 10.477 Å
Rb ×8 at 0.2500 0.2500 0.2500; neighbours 4 Ho at 4.54 Å, 10 Rb at 4.54–5.24 Å
Rb ×4 at 0.0000 0.0000 0.5000; neighbours 8 Rb at 4.54 Å
Ho ×4 at 0.5000 0.0000 0.5000; neighbours 8 Rb at 4.54 Å
Volume 287.5 Å³ per formula unit, formation energy 2.10 eV per formula unit
Same arrangement of atoms: Sr3In, Yb3Al

Mg5Hg
Space group P-62m (No. 189), 6 atoms in the conventional cell
Cell: a = 5.409 Å, c = 5.037 Å
Mg ×3 at 0.3252 0.0000 0.0000; neighbours 10 Mg at 3.05–3.16 Å, 2 Hg at 3.07 Å
Mg ×2 at 0.3333 0.6667 0.5000; neighbours 9 Mg at 3.11 Å, 3 Hg at 3.12 Å
Hg ×1 at 0.0000 0.0000 0.5000; neighbours 12 Mg at 3.07–3.12 Å
Volume 127.6 Å³ per formula unit, formation energy -0.59 eV per formula unit
Same arrangement of atoms: Mg5Sb, Mg5Sc

LiFe2C4O12
Space group P1 (No. 1), 19 atoms in the conventional cell
Cell: a = 4.839 Å, b = 6.571 Å, c = 7.583 Å, α = 89.54 °, β = 86.62 °, γ = 68.72 °
Li ×1 at 0.7805 0.8733 0.5542; neighbours 4 O at 1.91–2.18 Å
Fe ×1 at 0.0159 0.0089 0.0025; neighbours 6 O at 1.98–2.11 Å
Fe ×1 at 0.4908 0.4753 0.5025; neighbours 6 O at 1.87–2.08 Å
C ×1 at 0.7242 0.1162 0.2709; neighbours 3 O at 1.27–1.30 Å
C ×1 at 0.7264 0.3654 0.7664; neighbours 3 O at 1.24–1.32 Å
C ×1 at 0.2716 0.6363 0.2421; neighbours 3 O at 1.23–1.31 Å
C ×1 at 0.2831 0.8741 0.7224; neighbours 3 O at 1.27–1.29 Å
O ×1 at 0.6187 0.0516 0.1432; neighbours 1 C at 1.27 Å, 1 Fe at 2.07 Å
O ×1 at 0.5808 0.1708 0.4245; neighbours 1 C at 1.30 Å, 1 Fe at 1.98 Å, 1 Li at 2.11 Å
O ×1 at 0.4439 0.4069 0.7399; neighbours 1 C at 1.32 Å, 1 Fe at 1.87 Å
O ×1 at 0.9886 0.1190 0.2471; neighbours 1 C at 1.29 Å, 1 Fe at 1.98 Å
O ×1 at 0.8322 0.3102 0.9114; neighbours 1 C at 1.24 Å, 1 Fe at 1.99 Å
O ×1 at 0.8674 0.3926 0.6242; neighbours 1 C at 1.29 Å, 1 Fe at 1.98 Å
O ×1 at 0.1120 0.6274 0.3841; neighbours 1 C at 1.30 Å, 1 Fe at 2.00 Å, 1 Li at 2.18 Å
O ×1 at 0.1798 0.7048 0.0967; neighbours 1 C at 1.23 Å, 1 Fe at 2.01 Å
O ×1 at 0.0116 0.8843 0.7482; neighbours 1 C at 1.29 Å, 1 Li at 1.92 Å, 1 Fe at 2.11 Å
O ×1 at 0.5566 0.5533 0.2693; neighbours 1 C at 1.31 Å, 1 Fe at 1.88 Å
O ×1 at 0.4434 0.7883 0.5829; neighbours 1 C at 1.28 Å, 1 Li at 1.91 Å, 1 Fe at 2.08 Å
O ×1 at 0.3847 0.9526 0.8454; neighbours 1 C at 1.27 Å, 1 Fe at 2.00 Å
Volume 224.3 Å³ per formula unit, formation energy -27.01 eV per formula unit


# Relaxed crystal structure (±0.7 kcal/mol per atom)

### RbHoMo2O8
Space group Pbcn (No. 60), 48 atoms in the conventional cell
Cell: a = 5.063 Å, b = 18.906 Å, c = 7.933 Å
Rb ×4 at 0.5000 0.7271 0.2500; neighbours 10 O at 2.80–3.65 Å
Ho ×4 at 0.5000 0.4953 0.2500; neighbours 8 O at 2.27–2.48 Å
Mo ×8 at 0.5234 0.0971 0.0128; neighbours 6 O at 1.72–2.73 Å
O ×8 at 0.6018 0.1816 0.4801; neighbours 1 Mo at 1.72 Å, 3 Rb at 2.80–3.65 Å
O ×8 at 0.7677 0.4044 0.3350; neighbours 1 Mo at 1.76 Å, 1 Ho at 2.29 Å, 1 Rb at 3.62 Å
O ×8 at 0.7500 0.4671 0.0039; neighbours 2 Mo at 1.85–2.71 Å, 2 Ho at 2.39–2.48 Å
O ×8 at 0.7416 0.0899 0.1886; neighbours 2 Mo at 1.78–2.73 Å, 1 Ho at 2.27 Å, 1 Rb at 2.95 Å
Volume 189.8 Å³ per formula unit, formation energy -710 kcal/mol


# Crystal structures of Rb2NaHoF6 (±6 kJ/mol)

A) I4/m, 169.9 Å³ per formula unit, energy above the lowest 0.0 kJ/mol
   Rb: 12 F at 2.90–3.35 Å
   Na: 6 F at 2.26–2.28 Å
   Ho: 6 F at 2.16 Å
   F: 1 Ho at 2.16 Å, 1 Na at 2.28 Å, 4 Rb at 3.09 Å
   F: 1 Ho at 2.16 Å, 1 Na at 2.26 Å, 4 Rb at 2.90–3.35 Å

B) Fm-3m, 170.1 Å³ per formula unit, energy above the lowest 1.9 kJ/mol
   Rb: 12 F at 3.11 Å
   Na: 6 F at 2.24 Å
   Ho: 6 F at 2.15 Å
   F: 1 Ho at 2.15 Å, 1 Na at 2.24 Å, 4 Rb at 3.11 Å


# Crystal structures of HoRhO3 (±3 kJ/mol)

A) Pnma, 56.0 Å³ per formula unit, energy above the lowest 0.0 kJ/mol; a = 5.723 Å, b = 7.535 Å, c = 5.192 Å
   Ho (0.416, 0.250, 0.530): 9 O at 2.21–3.22 Å
   Rh (0.000, 0.000, 0.500): 6 O at 2.03–2.05 Å
   O (0.190, 0.062, 0.824): 2 Rh at 2.05 Å, 3 Ho at 2.25–2.65 Å
   O (0.552, 0.250, 0.133): 2 Rh at 2.03 Å, 3 Ho at 2.21–3.22 Å
B) R3, 60.6 Å³ per formula unit, energy above the lowest 157.3 kJ/mol; a = 5.234 Å, c = 7.664 Å
   Ho (0.000, 0.000, 0.083): 9 O at 2.30–3.17 Å
   Rh (0.000, 0.000, 0.488): 6 O at 2.03 Å
   O (0.910, 0.259, 0.643): 2 Rh at 2.03 Å, 3 Ho at 2.30–3.17 Å


# Relaxed crystal structure (±5 kJ/mol per atom)

### HoRh2Pb
Space group Fm-3m (No. 225), 16 atoms in the conventional cell
Cell: a = 6.600 Å
Ho ×4 at 0.5000 0.0000 0.0000; neighbours 8 Rh at 2.86 Å, 6 Pb at 3.30 Å, 12 Ho at 4.67 Å
Rh ×8 at 0.7500 0.7500 0.2500; neighbours 4 Ho at 2.86 Å, 4 Pb at 2.86 Å, 6 Rh at 3.30 Å
Pb ×4 at 0.5000 0.5000 0.0000; neighbours 8 Rh at 2.86 Å, 6 Ho at 3.30 Å
Volume 71.9 Å³ per formula unit, formation energy -257 kJ/mol
Same arrangement of atoms: YbHfRh2, GdPt2Cd, HfCu2Al, HfFe2Al